Pd–S compounds (computed, from a machine-learned potential, ±0.03 eV per atom of the compound)

- Pd4S: S per Pd 0.25, formation energy per Pd -0.27 eV, formation energy per S -1.07 eV
- Pd3S: S per Pd 0.33, formation energy per Pd -0.33 eV, formation energy per S -0.99 eV
- PdS: S per Pd 1.00, formation energy per Pd -0.88 eV, formation energy per S -0.88 eV
- PdS2: S per Pd 2.00, formation energy per Pd -0.98 eV, formation energy per S -0.49 eV

3 Pd4S + S -> 4 Pd3S: -0.77 ± 0.5 eV, or -0.77 per S
Pd3S + 2 S -> 3 PdS: -1.65 ± 0.2 eV, or -0.82 per S

Mixtures of solids and their lowest-energy products at 0 K

PdS + Yb2S3: no products of lower energy found
LuCl3 + Co: no products of lower energy found